# Relaxed crystal structures (calculated, from a machine-learned potential, ±0.04 eV per atom)

W3Te4Se2
Space group P3m1 (No. 156), 9 atoms in the conventional cell
Cell: a = 3.430 Å, c = 30.319 Å
Te ×1 at 0.3333 0.6667 0.4036; neighbours 3 W at 2.70 Å
Te ×1 at 0.6667 0.3333 0.5161; neighbours 3 W at 2.70 Å
Te ×1 at 0.6667 0.3333 0.6374; neighbours 3 W at 2.70 Å
Te ×1 at 0.3333 0.6667 0.2822; neighbours 3 W at 2.70 Å
W ×1 at 0.3333 0.6667 0.1213; neighbours 6 Se at 2.56 Å
W ×1 at 0.3333 0.6667 0.5768; neighbours 6 Te at 2.70 Å, 6 W at 3.43 Å
W ×1 at 0.6667 0.3333 0.3429; neighbours 6 Te at 2.70 Å, 6 W at 3.43 Å
Se ×1 at 0.6667 0.3333 0.0679; neighbours 3 W at 2.56 Å
Se ×1 at 0.6667 0.3333 0.1748; neighbours 3 W at 2.56 Å
Volume 309.0 Å³ per formula unit, formation energy -2.20 eV per formula unit

---

Th3Se
Space group P6_3/mmc (No. 194), 8 atoms in the conventional cell
Cell: a = 6.744 Å, c = 5.651 Å
Th ×6 at 0.1683 0.3366 0.2500; neighbours 4 Se at 3.37–3.42 Å
Se ×2 at 0.3333 0.6667 0.7500; neighbours 12 Th at 3.37–3.42 Å
Volume 111.3 Å³ per formula unit, formation energy -1.23 eV per formula unit